Relaxed crystal structure (computed, from a machine-learned potential, ±0.03 eV/atom)

### CrP3O9
Space group P2_12_12_1 (No. 19), 52 atoms in the conventional cell
Cell: a = 8.252 Å, b = 8.404 Å, c = 8.414 Å
Cr ×4 at 0.6157 0.6025 0.8921; neighbours 6 O at 1.95–2.00 Å
P ×4 at 0.7192 0.0620 0.4298; neighbours 4 O at 1.48–1.59 Å
P ×4 at 0.5710 0.5590 0.2618; neighbours 4 O at 1.48–1.59 Å
P ×4 at 0.5432 0.2003 0.9441; neighbours 4 O at 1.48–1.59 Å
O ×4 at 0.7061 0.1044 0.9762; neighbours 2 P at 1.58 Å
O ×4 at 0.6548 0.6263 0.1211; neighbours 1 P at 1.48 Å, 1 Cr at 1.96 Å
O ×4 at 0.6485 0.8321 0.8747; neighbours 1 P at 1.48 Å, 1 Cr at 1.95 Å
O ×4 at 0.6495 0.4231 0.3455; neighbours 1 P at 1.49 Å, 1 Cr at 1.99 Å
O ×4 at 0.6158 0.1189 0.5629; neighbours 1 P at 1.49 Å, 1 Cr at 1.95 Å
O ×4 at 0.6081 0.0077 0.2844; neighbours 2 P at 1.59 Å
O ×4 at 0.5905 0.3666 0.9101; neighbours 1 P at 1.48 Å, 1 Cr at 2.00 Å
O ×4 at 0.5640 0.6103 0.6649; neighbours 1 P at 1.48 Å, 1 Cr at 1.96 Å
O ×4 at 0.5368 0.6988 0.3837; neighbours 2 P at 1.58 Å
Volume 145.9 Å³ per formula unit, formation energy -2.441 eV/atom